# Crystal structures (computed, ±0.04 eV per atom)

PuSbO3
Space group R3m (No. 160), 15 atoms in the conventional cell
Cell: a = 6.444 Å, c = 7.990 Å
Pu ×3 at 0.3333 0.6667 0.1427; neighbours 6 O at 2.28–2.49 Å
Sb ×3 at 0.3333 0.6667 0.5349; neighbours 3 O at 1.97 Å
O ×9 at 0.1932 0.8068 0.3853; neighbours 1 Sb at 1.97 Å, 2 Pu at 2.28–2.49 Å
Volume 95.8 Å³ per formula unit, formation energy -12.02 eV per formula unit

---

PuSe2O6
Space group P2_1/c (No. 14), 36 atoms in the conventional cell
Cell: a = 6.969 Å, b = 10.565 Å, c = 8.492 Å, β = 125.10 °
Pu ×4 at 0.7535 0.4034 0.5119; neighbours 8 O at 2.23–2.50 Å
Se ×4 at 0.8075 0.7832 0.0713; neighbours 3 O at 1.67–1.73 Å
Se ×4 at 0.2853 0.5703 0.0654; neighbours 3 O at 1.70 Å
O ×4 at 0.5839 0.2142 0.3913; neighbours 1 Se at 1.70 Å, 1 Pu at 2.25 Å
O ×4 at 0.0093 0.1001 0.9151; neighbours 1 Se at 1.73 Å, 2 Pu at 2.35–2.50 Å
O ×4 at 0.6136 0.6032 0.5423; neighbours 1 Se at 1.72 Å, 2 Pu at 2.33–2.40 Å
O ×4 at 0.9469 0.7450 0.3036; neighbours 1 Se at 1.67 Å, 1 Pu at 2.35 Å
O ×4 at 0.8429 0.0905 0.3159; neighbours 1 Se at 1.70 Å, 1 Pu at 2.28 Å
O ×4 at 0.5256 0.4788 0.2119; neighbours 1 Se at 1.70 Å, 1 Pu at 2.23 Å
Volume 127.9 Å³ per formula unit, formation energy -16.27 eV per formula unit

---

SmPuO3
Space group Pm-3m (No. 221), 5 atoms in the conventional cell
Cell: a = 4.340 Å
Sm ×1 at 0.5000 0.5000 0.5000; neighbours 12 O at 3.07 Å
Pu ×1 at 0.0000 0.0000 0.0000; neighbours 6 O at 2.17 Å
O ×3 at 0.0000 0.0000 0.5000; neighbours 2 Pu at 2.17 Å, 4 Sm at 3.07 Å
Volume 81.7 Å³ per formula unit, formation energy -15.97 eV per formula unit

---

SrPuO4
Space group R-3m (No. 166), 18 atoms in the conventional cell
Cell: a = 3.919 Å, c = 18.125 Å
Sr ×3 at 0.0000 0.0000 0.5000; neighbours 8 O at 2.51–2.58 Å
Pu ×3 at 0.6667 0.3333 0.3333; neighbours 8 O at 1.94–2.31 Å
O ×6 at 0.0000 0.0000 0.6422; neighbours 3 Pu at 2.31 Å, 1 Sr at 2.58 Å
O ×6 at 0.6667 0.3333 0.4402; neighbours 1 Pu at 1.94 Å, 3 Sr at 2.51 Å
Volume 80.4 Å³ per formula unit, formation energy -17.96 eV per formula unit

---

SrPuO3
Space group Pm-3m (No. 221), 5 atoms in the conventional cell
Cell: a = 4.344 Å
Sr ×1 at 0.5000 0.5000 0.5000; neighbours 12 O at 3.07 Å
Pu ×1 at 0.0000 0.0000 0.0000; neighbours 6 O at 2.17 Å
O ×3 at 0.5000 0.0000 0.0000; neighbours 2 Pu at 2.17 Å, 4 Sr at 3.07 Å
Volume 82.0 Å³ per formula unit, formation energy -16.28 eV per formula unit

---

PuTe2O6
Space group P2_1/c (No. 14), 36 atoms in the conventional cell
Cell: a = 6.979 Å, b = 11.023 Å, c = 8.392 Å, β = 124.26 °
Pu ×4 at 0.2460 0.4090 0.0035; neighbours 8 O at 2.21–2.53 Å
Te ×4 at 0.7730 0.5764 0.5374; neighbours 3 O at 1.87–1.90 Å
Te ×4 at 0.7001 0.2253 0.4348; neighbours 3 O at 1.87–1.90 Å
O ×4 at 0.9390 0.7225 0.6120; neighbours 1 Te at 1.87 Å, 1 Pu at 2.33 Å
O ×4 at 0.6444 0.5981 0.6823; neighbours 1 Te at 1.89 Å, 1 Pu at 2.30 Å
O ×4 at 0.0329 0.4768 0.7032; neighbours 1 Te at 1.90 Å, 1 Pu at 2.21 Å
O ×4 at 0.5282 0.2524 0.6683; neighbours 1 Te at 1.87 Å, 1 Pu at 2.43 Å
O ×4 at 0.5088 0.4026 0.9199; neighbours 1 Te at 1.90 Å, 2 Pu at 2.30–2.53 Å
O ×4 at 0.8907 0.4044 0.9579; neighbours 1 Te at 1.89 Å, 2 Pu at 2.29–2.37 Å
Volume 133.4 Å³ per formula unit, formation energy -17.57 eV per formula unit